## Crystal structures (computed, ±0.05 eV/atom)

### ZrCu2
Space group Cmcm (No. 63), 12 atoms in the conventional cell
Cell: a = 8.499 Å, b = 4.636 Å, c = 4.636 Å
Zr ×4; neighbours 10 Cu at 2.72–2.78 Å, 4 Zr at 3.27–3.29 Å
Cu ×8; neighbours 9 Cu at 2.60–3.29 Å, 5 Zr at 2.72–2.78 Å
Volume 45.7 Å³ per formula unit, formation energy −0.103 eV/atom

---

### Zr2Cu
Space group Fd-3m (No. 227), 96 atoms in the conventional cell
Cell: a = 12.227 Å
Zr ×48; neighbours 4 Cu at 2.87–3.17 Å, 10 Zr at 3.17–3.26 Å
Zr ×16; neighbours 6 Cu at 2.66 Å, 12 Zr at 3.17–4.32 Å
Cu ×32; neighbours 9 Zr at 2.66–3.17 Å, 3 Cu at 2.93 Å
Volume 57.1 Å³ per formula unit, formation energy −0.049 eV/atom
Same arrangement of atoms: Hf2Os, Ti2Co, Hf2Fe

---

### Dy
Space group Im-3m (No. 229), 2 atoms in the conventional cell
Cell: a = 3.950 Å
Dy ×2; neighbours 14 Dy at 3.42–3.95 Å
Volume 30.8 Å³ per formula unit, formation energy 0.087 eV/atom
Same arrangement of atoms: Gd, Ba, W, Cr